## Relaxed crystal structure (calculated, machine-learned potential, ±0.6 kJ/mol per atom)

### Ca
Space group Fm-3m (No. 225), 4 atoms in the conventional cell
Cell: a = 5.550 Å
Ca ×4 at 0.0000 0.0000 0.0000; neighbours 12 Ca at 3.92 Å
Volume 42.7 Å³ per formula unit, formation energy 0 kJ/mol
Same arrangement of atoms: Ac, Tb, Zr, La